Relaxed crystal structures (calculated, ±5 kJ/mol per atom)

### MgMnF4
Space group I-4 (No. 82), 24 atoms in the conventional cell
Cell: a = 5.005 Å, c = 10.890 Å
Mg ×4; neighbours 6 F at 1.98–2.05 Å
Mn ×4; neighbours 6 F at 2.07–2.20 Å
F ×8; neighbours 1 Mg at 2.03 Å, 2 Mn at 2.07 Å
F ×8; neighbours 2 Mg at 1.98–2.05 Å, 1 Mn at 2.20 Å
Volume 68.2 Å³ per formula unit, formation energy -1961 kJ/mol
Same arrangement of atoms: MgCoF4

---

### ZrCr3Al
Space group P-1 (No. 2), 10 atoms in the conventional cell
Cell: a = 5.062 Å, b = 5.097 Å, c = 6.346 Å, α = 79.03 °, β = 67.76 °, γ = 88.67 °
Zr ×2; neighbours 11 Cr at 2.78–3.35 Å, 4 Al at 2.94–3.03 Å, 2 Zr at 3.14–3.30 Å
Al ×1; neighbours 2 Al at 2.55 Å, 6 Cr at 2.65–2.72 Å, 4 Zr at 2.94–3.02 Å
Al ×1; neighbours 2 Al at 2.55 Å, 6 Cr at 2.64 Å, 4 Zr at 3.01–3.03 Å
Cr ×2; neighbours 7 Cr at 2.25–3.21 Å, 2 Al at 2.64–2.68 Å, 4 Zr at 2.92–3.35 Å
Cr ×2; neighbours 8 Cr at 2.25–3.04 Å, 2 Al at 2.64–2.72 Å, 3 Zr at 2.78–2.93 Å
Cr ×2; neighbours 7 Cr at 2.30–3.21 Å, 2 Al at 2.65 Å, 4 Zr at 3.06–3.27 Å
Volume 74.3 Å³ per formula unit, formation energy -3 kJ/mol

---

### NaBaPrMnO6
Space group P4_2/mmc (No. 131), 20 atoms in the conventional cell
Cell: a = 5.690 Å, c = 8.083 Å
Ba ×2; neighbours 12 O at 2.84 Å
Na ×2; neighbours 12 O at 2.85–2.87 Å
Pr ×2; neighbours 6 O at 2.12 Å
Mn ×2; neighbours 6 O at 1.90 Å
O ×4; neighbours 1 Mn at 1.91 Å, 1 Pr at 2.13 Å, 2 Na at 2.85 Å, 2 Ba at 2.85 Å
O ×8; neighbours 1 Mn at 1.90 Å, 1 Pr at 2.12 Å, 2 Ba at 2.84 Å, 2 Na at 2.87 Å
Volume 130.8 Å³ per formula unit, formation energy -2321 kJ/mol
Same arrangement of atoms: KBaTbBiO6, KTbEuNbO6, KBaSmMnO6, EuAlInWO6

---

### PrH
Space group Cmcm (No. 63), 8 atoms in the conventional cell
Cell: a = 4.674 Å, b = 6.052 Å, c = 4.934 Å
Pr ×4; neighbours 5 H at 2.39–2.47 Å
H ×4; neighbours 5 Pr at 2.39–2.47 Å
Volume 34.9 Å³ per formula unit, formation energy -77 kJ/mol

---

### Ti3Ir
Space group Pm-3n (No. 223), 8 atoms in the conventional cell
Cell: a = 4.998 Å
Ti ×6; neighbours 10 Ti at 2.50–3.06 Å, 4 Ir at 2.79 Å
Ir ×2; neighbours 12 Ti at 2.79 Å
Volume 62.4 Å³ per formula unit, formation energy -198 kJ/mol
Same arrangement of atoms: Ta3Sb, V3Co, V3Cd, PtTl3

---

### Ho2Te5O13
Space group P-1 (No. 2), 40 atoms in the conventional cell
Cell: a = 6.936 Å, b = 8.586 Å, c = 10.516 Å, α = 88.87 °, β = 86.70 °, γ = 74.97 °
Ho ×2; neighbours 7 O at 2.19–2.73 Å
Ho ×2; neighbours 8 O at 2.29–2.58 Å
Te ×2; neighbours 3 O at 1.87–1.93 Å
Te ×2; neighbours 3 O at 1.85–1.94 Å
Te ×2; neighbours 3 O at 1.86–1.91 Å
Te ×2; neighbours 3 O at 1.86–1.96 Å
Te ×2; neighbours 4 O at 1.86–2.12 Å
O ×2; neighbours 1 Te at 1.85 Å, 1 Ho at 2.19 Å
O ×2; neighbours 1 Te at 1.86 Å, 1 Ho at 2.31 Å
O ×2; neighbours 1 Te at 1.87 Å, 1 Ho at 2.29 Å
O ×2; neighbours 1 Te at 1.88 Å, 2 Ho at 2.30–2.73 Å
O ×2; neighbours 2 Te at 1.91–2.12 Å
O ×2; neighbours 1 Te at 1.86 Å, 1 Ho at 2.23 Å
O ×2; neighbours 2 Te at 1.93–2.05 Å
O ×2; neighbours 1 Te at 1.86 Å, 2 Ho at 2.24–2.53 Å
O ×2; neighbours 1 Te at 1.89 Å, 2 Ho at 2.30–2.58 Å
O ×2; neighbours 1 Te at 1.86 Å, 2 Ho at 2.29–2.35 Å
O ×2; neighbours 1 Te at 1.86 Å, 2 Ho at 2.28–2.37 Å
O ×2; neighbours 1 Te at 1.87 Å, 1 Ho at 2.31 Å
O ×2; neighbours 2 Te at 1.94–1.96 Å
Volume 301.9 Å³ per formula unit, formation energy -3725 kJ/mol